Crystal structures (computed, machine-learned potential, ±0.03 eV/atom)

TlTmW2O8
Space group C2/c (No. 15), 48 atoms in the conventional cell
Cell: a = 10.607 Å, b = 10.352 Å, c = 7.463 Å, β = 130.54 °
Tm ×4 at 0.5000 0.2718 0.7500
Tl ×4 at 0.5000 0.7059 0.7500
W ×8 at 0.3031 0.0018 0.7671
O ×8 at 0.3105 0.9264 0.5578
O ×8 at 0.7753 0.1588 0.8761
O ×8 at 0.5234 0.1088 0.9689
O ×8 at 0.1268 0.9183 0.6904
Volume 155.7 Å³ per formula unit, formation energy -2.525 eV/atom

ZnMo2O4
Space group Pc (No. 7), 28 atoms in the conventional cell
Cell: a = 5.628 Å, b = 4.964 Å, c = 11.185 Å, β = 104.21 °
Zn ×2 at 0.3981 0.0733 0.4965
Zn ×2 at 0.9175 0.4235 0.0041
Mo ×2 at 0.2846 0.5335 0.7560
Mo ×2 at 0.7462 0.4686 0.2496
Mo ×2 at 0.5341 0.9659 0.7497
Mo ×2 at 0.9963 0.9628 0.7448
O ×2 at 0.3143 0.1528 0.8490
O ×2 at 0.6948 0.1781 0.1115
O ×2 at 0.2060 0.8333 0.6221
O ×2 at 0.8190 0.8174 0.3589
O ×2 at 0.4611 0.3154 0.6407
O ×2 at 0.5877 0.3222 0.3881
O ×2 at 0.0735 0.6593 0.8777
O ×2 at 0.9662 0.6558 0.1511
Volume 75.7 Å³ per formula unit, formation energy -1.794 eV/atom

Na5AlO4
Space group Pbca (No. 61), 80 atoms in the conventional cell
Cell: a = 5.868 Å, b = 17.774 Å, c = 10.070 Å
Na ×8 at 0.1081 0.8273 0.3276
Na ×8 at 0.1057 0.7501 0.5836
Na ×8 at 0.0854 0.5017 0.1623
Na ×8 at 0.9180 0.6380 0.3009
Na ×8 at 0.4122 0.9356 0.4403
Al ×8 at 0.3224 0.6242 0.4608
O ×8 at 0.6226 0.6196 0.4530
O ×8 at 0.2346 0.7086 0.3780
O ×8 at 0.2367 0.8739 0.1306
O ×8 at 0.1973 0.5484 0.3734
Volume 131.3 Å³ per formula unit, formation energy -2.085 eV/atom

SnO2
Space group Pbcn (No. 60), 12 atoms in the conventional cell
Cell: a = 4.694 Å, b = 5.703 Å, c = 5.197 Å
Sn ×4 at 0.0000 0.1658 0.7500
O ×8 at 0.2301 0.1072 0.0787
Volume 34.8 Å³ per formula unit, formation energy -1.984 eV/atom

* * *

Crystal structure

### MgFe6O6F6
Space group P1 (No. 1), 19 atoms in the conventional cell
Cell: a = 5.200 Å, b = 5.654 Å, c = 7.528 Å, α = 82.51 °, β = 86.54 °, γ = 87.43 °
Mg ×1 at 0.0088 0.6743 0.8248; neighbours 3 F at 1.93–2.02 Å, 3 O at 1.94–2.13 Å
Fe ×1 at 0.5251 0.1603 0.3210; neighbours 3 O at 1.87–1.95 Å, 3 F at 2.06–2.14 Å
Fe ×1 at 0.4531 0.5308 0.0090; neighbours 3 O at 1.89–1.91 Å, 3 F at 2.04–2.44 Å
Fe ×1 at 0.5409 0.7883 0.6285; neighbours 3 O at 1.85–1.88 Å, 2 F at 2.00–2.23 Å
Fe ×1 at 0.9979 0.6793 0.3268; neighbours 3 O at 2.00–2.08 Å, 3 F at 2.16–2.27 Å
Fe ×1 at 0.9048 0.2754 0.6230; neighbours 2 O at 1.89–2.02 Å, 3 F at 2.07–2.25 Å
Fe ×1 at 0.0641 0.0627 0.0455; neighbours 3 O at 1.84–1.97 Å, 2 F at 2.08 Å
O ×1 at 0.8605 0.6346 0.5821; neighbours 3 Fe at 1.88–2.02 Å, 1 Mg at 2.07 Å
O ×1 at 0.8249 0.0069 0.2351; neighbours 3 Fe at 1.84–2.08 Å
O ×1 at 0.6197 0.1110 0.5651; neighbours 3 Fe at 1.88–1.91 Å
O ×1 at 0.3564 0.5541 0.7695; neighbours 2 Fe at 1.85–1.89 Å, 1 Mg at 1.94 Å
O ×1 at 0.3493 0.2191 0.0976; neighbours 3 Fe at 1.85–1.95 Å
O ×1 at 0.1579 0.7186 0.0750; neighbours 3 Fe at 1.91–2.01 Å, 1 Mg at 2.13 Å
F ×1 at 0.8638 0.3517 0.9098; neighbours 1 Mg at 2.02 Å, 3 Fe at 2.08–2.44 Å
F ×1 at 0.6781 0.8061 0.9014; neighbours 1 Mg at 1.93 Å, 2 Fe at 2.04–2.23 Å
F ×1 at 0.6609 0.4943 0.2352; neighbours 3 Fe at 2.05–2.27 Å
F ×1 at 0.3368 0.8429 0.4096; neighbours 3 Fe at 2.00–2.19 Å
F ×1 at 0.1142 0.0125 0.7750; neighbours 1 Mg at 2.00 Å, 2 Fe at 2.07–2.09 Å
F ×1 at 0.1826 0.3390 0.4160; neighbours 3 Fe at 2.07–2.16 Å
Volume 218.9 Å³ per formula unit, formation energy -2.131 eV/atom